Polymorphs of MoW2Se4S2 (computed, machine-learned potential, ±7 meV/atom)

1) P3m1, 255.6 Å³ per formula unit, energy above the lowest 0 meV/atom; a = 3.231 Å, c = 28.274 Å
   Mo: 6 Se at 2.51 Å
   W: 0 to 6 S at 2.42 Å, 0 to 6 Se at 2.51 Å
   Se: 0 to 3 Mo at 2.51 Å, 0 to 3 W at 2.51 Å
   S: 3 W at 2.42 Å
2) P3m1, 256.0 Å³ per formula unit, energy above the lowest 1 meV/atom; a = 3.232 Å, c = 28.299 Å
   Mo: 6 Se at 2.51 Å
   W: 0 to 6 S at 2.42 Å, 0 to 6 Se at 2.52 Å
   Se: 0 to 3 W at 2.52 Å, 0 to 3 Mo at 2.51 Å
   S: 3 W at 2.42 Å
3) P3m1, 252.8 Å³ per formula unit, energy above the lowest 2 meV/atom; a = 3.232 Å, c = 27.954 Å
   Mo: 6 Se at 2.51 Å
   W: 0 to 6 Se at 2.51 Å, 0 to 6 S at 2.42 Å
   Se: 0 to 3 Mo at 2.51 Å, 0 to 3 W at 2.51 Å
   S: 3 W at 2.42 Å
4) P3m1, 255.9 Å³ per formula unit, energy above the lowest 22 meV/atom; a = 3.233 Å, c = 28.270 Å
   Mo: 6 S at 2.42 Å
   W: 6 Se at 2.52 Å
   Se: 3 W at 2.52 Å
   S: 3 Mo at 2.42 Å